## Relaxed crystal structures (computed, from a machine-learned potential, ±0.05 eV/atom)

### Lu2Pt2O7
Space group Fd-3m (No. 227), 88 atoms in the conventional cell, origin choice 2
Cell: a = 10.037 Å
Lu ×16 at 0.2500 0.7500 0.5000; neighbours 8 O at 2.17–2.38 Å
Pt ×16 at 0.5000 0.5000 0.5000; neighbours 6 O at 2.00 Å
O ×48 at 0.8421 0.6250 0.6250; neighbours 2 Pt at 2.00 Å, 2 Lu at 2.38 Å
O ×8 at 0.6250 0.1250 0.6250; neighbours 4 Lu at 2.17 Å
Volume 126.4 Å³ per formula unit, formation energy -2.264 eV/atom
Same arrangement of atoms: La2Ti2O7, Lu2Ti2O7, Gd2Ti2O7, Gd2Zr2O7

### Li4Mn5Nb3O16
Space group P1 (No. 1), 28 atoms in the conventional cell
Cell: a = 5.966 Å, b = 6.072 Å, c = 9.788 Å, α = 89.67 °, β = 89.92 °, γ = 60.82 °
Li ×1 at 0.6382 0.6853 0.1019; neighbours 4 O at 1.94–2.03 Å
Li ×1 at 0.9971 0.0098 0.9999; neighbours 4 O at 1.80–1.95 Å
Li ×1 at 0.9725 0.9927 0.5044; neighbours 4 O at 1.77–2.11 Å
Li ×1 at 0.3295 0.3470 0.6209; neighbours 4 O at 1.96–2.21 Å
Mn ×1 at 0.8428 0.8287 0.7907; neighbours 6 O at 1.90–2.03 Å
Mn ×1 at 0.7028 0.6384 0.5086; neighbours 6 O at 2.08–2.38 Å
Mn ×1 at 0.8362 0.3359 0.7860; neighbours 6 O at 1.94–2.28 Å
Mn ×1 at 0.6630 0.1999 0.2788; neighbours 6 O at 2.08–2.25 Å
Mn ×1 at 0.3465 0.3253 0.9914; neighbours 6 O at 2.12–2.50 Å
Nb ×1 at 0.3489 0.8357 0.7796; neighbours 6 O at 1.92–2.11 Å
Nb ×1 at 0.1358 0.6541 0.2686; neighbours 6 O at 1.85–2.29 Å
Nb ×1 at 0.2053 0.1263 0.3003; neighbours 6 O at 1.87–2.27 Å
O ×1 at 0.8508 0.8292 0.3927; neighbours 1 Li at 1.85 Å, 1 Nb at 1.93 Å, 2 Mn at 2.09–2.25 Å
O ×1 at 0.9638 0.5275 0.6857; neighbours 3 Mn at 1.91–2.20 Å, 1 Li at 2.01 Å
O ×1 at 0.6509 0.7080 0.9010; neighbours 2 Mn at 1.95–2.28 Å, 1 Nb at 1.97 Å, 1 Li at 1.97 Å
O ×1 at 0.0161 0.9607 0.6833; neighbours 1 Li at 1.77 Å, 2 Mn at 1.90–2.23 Å, 1 Nb at 1.98 Å
O ×1 at 0.0213 0.9910 0.1831; neighbours 1 Li at 1.80 Å, 2 Nb at 1.99–2.02 Å, 1 Mn at 2.10 Å
O ×1 at 0.8809 0.2963 0.4049; neighbours 1 Li at 1.91 Å, 1 Nb at 1.98 Å, 2 Mn at 2.08 Å
O ×1 at 0.5237 0.9693 0.6713; neighbours 1 Nb at 1.92 Å, 2 Mn at 2.03–2.38 Å, 1 Li at 2.06 Å
O ×1 at 0.5226 0.5153 0.6783; neighbours 2 Mn at 1.95–2.29 Å, 1 Li at 1.96 Å, 1 Nb at 1.97 Å
O ×1 at 0.7017 0.1470 0.8864; neighbours 1 Li at 1.90 Å, 3 Mn at 1.94–2.12 Å
O ×1 at 0.3265 0.8269 0.4009; neighbours 2 Nb at 1.87–2.29 Å, 1 Li at 2.11 Å, 1 Mn at 2.22 Å
O ×1 at 0.4468 0.5186 0.1582; neighbours 1 Li at 1.94 Å, 1 Nb at 1.95 Å, 2 Mn at 2.08–2.26 Å
O ×1 at 0.4593 0.0460 0.1638; neighbours 1 Nb at 1.90 Å, 1 Li at 2.01 Å, 2 Mn at 2.18–2.24 Å
O ×1 at 0.3092 0.3508 0.3955; neighbours 2 Nb at 1.99–2.03 Å, 1 Mn at 2.17 Å, 1 Li at 2.21 Å
O ×1 at 0.1475 0.6959 0.8971; neighbours 2 Mn at 1.90–2.17 Å, 1 Li at 1.95 Å, 1 Nb at 2.11 Å
O ×1 at 0.0052 0.4827 0.1709; neighbours 2 Nb at 1.85–2.27 Å, 1 Li at 2.03 Å, 1 Mn at 2.50 Å
O ×1 at 0.1551 0.1560 0.8878; neighbours 1 Li at 1.92 Å, 2 Mn at 1.94–2.13 Å, 1 Nb at 2.02 Å
Volume 309.6 Å³ per formula unit, formation energy -2.397 eV/atom

### Ho3Lu
Space group P6_3/mmc (No. 194), 8 atoms in the conventional cell
Cell: a = 7.060 Å, c = 5.586 Å
Ho ×6 at 0.1671 0.3342 0.2500; neighbours 4 Lu at 3.45–3.53 Å, 8 Ho at 3.46–3.54 Å
Lu ×2 at 0.6667 0.3333 0.2500; neighbours 12 Ho at 3.45–3.53 Å
Volume 120.6 Å³ per formula unit, formation energy 0.008 eV/atom
Same arrangement of atoms: NaCd3, MgPu3, Na3Tc, Rb3Mg

### Mg2GeS4
Space group Pnma (No. 62), 28 atoms in the conventional cell
Cell: a = 12.728 Å, b = 7.401 Å, c = 5.988 Å
Mg ×4 at 0.5000 0.0000 0.5000; neighbours 6 S at 2.56–2.60 Å
Mg ×4 at 0.2697 0.7500 0.9952; neighbours 6 S at 2.54–2.64 Å
Ge ×4 at 0.0895 0.7500 0.4133; neighbours 4 S at 2.18–2.22 Å
S ×4 at 0.5688 0.2500 0.7560; neighbours 1 Ge at 2.22 Å, 3 Mg at 2.54–2.56 Å
S ×8 at 0.8326 0.4830 0.7515; neighbours 1 Ge at 2.22 Å, 3 Mg at 2.59–2.64 Å
S ×4 at 0.5927 0.7500 0.7228; neighbours 1 Ge at 2.18 Å, 3 Mg at 2.57–2.60 Å
Volume 141.0 Å³ per formula unit, formation energy -1.229 eV/atom

## Relaxed crystal structures (±5 kJ/mol per atom)

Sm2RuAu
Space group Fm-3m (No. 225), 16 atoms in the conventional cell
Cell: a = 7.032 Å
Sm ×8 at 0.2500 0.7500 0.7500
Ru ×4 at 0.0000 0.0000 0.0000
Au ×4 at 0.0000 0.5000 0.0000
Volume 86.9 Å³ per formula unit, formation energy -185 kJ/mol

Y2AgGa
Space group P4/mmm (No. 123), 4 atoms in the conventional cell
Cell: a = 5.085 Å, c = 3.559 Å
Y ×2 at 0.0000 0.5000 0.5000
Ga ×1 at 0.0000 0.0000 0.0000
Ag ×1 at 0.5000 0.5000 0.0000
Volume 92.0 Å³ per formula unit, formation energy -192 kJ/mol

Na3CrSiCO7
Space group P2_1/m (No. 11), 26 atoms in the conventional cell
Cell: a = 5.155 Å, b = 6.520 Å, c = 8.759 Å, β = 91.98 °
Na ×2 at 0.2213 0.2500 0.0886
Na ×4 at 0.7388 0.0163 0.2787
Cr ×2 at 0.2144 0.7500 0.3397
Si ×2 at 0.2818 0.2500 0.4216
C ×2 at 0.2888 0.7500 0.0616
O ×2 at 0.6797 0.2500 0.0811
O ×2 at 0.0604 0.7500 0.1180
O ×2 at 0.4820 0.7500 0.1599
O ×2 at 0.5928 0.2500 0.4663
O ×2 at 0.8764 0.7500 0.4227
O ×4 at 0.2148 0.0521 0.3134
Volume 147.1 Å³ per formula unit, formation energy -2936 kJ/mol

Sm2TiO5
Space group Pnma (No. 62), 32 atoms in the conventional cell
Cell: a = 10.529 Å, b = 3.768 Å, c = 11.309 Å
Sm ×4 at 0.6091 0.7500 0.7792
Sm ×4 at 0.6367 0.7500 0.4424
Ti ×4 at 0.6798 0.7500 0.1217
O ×4 at 0.5074 0.2500 0.3960
O ×4 at 0.5162 0.7500 0.1572
O ×4 at 0.7247 0.7500 0.9598
O ×4 at 0.7349 0.2500 0.1189
O ×4 at 0.7362 0.2500 0.7703
Volume 112.2 Å³ per formula unit, formation energy -2845 kJ/mol